## Crystal structures (calculated, machine-learned potential, ±0.05 eV/atom)

### Sc3IrSi3
Space group Pnma (No. 62), 28 atoms in the conventional cell
Cell: a = 11.564 Å, b = 4.006 Å, c = 10.143 Å
Sc ×4 at 0.0196 0.2500 0.3772; neighbours 7 Si at 2.68–2.93 Å, 3 Ir at 2.98–3.03 Å, 7 Sc at 3.17–4.01 Å
Sc ×4 at 0.6026 0.2500 0.4203; neighbours 6 Si at 2.71–2.87 Å, 9 Sc at 3.17–4.01 Å, 2 Ir at 3.26 Å
Sc ×4 at 0.7999 0.2500 0.1585; neighbours 6 Si at 2.71–2.85 Å, 3 Ir at 3.09 Å, 8 Sc at 3.26–4.01 Å
Si ×4 at 0.8219 0.2500 0.5147; neighbours 2 Ir at 2.37 Å, 1 Si at 2.39 Å, 6 Sc at 2.68–2.93 Å
Si ×4 at 0.8418 0.2500 0.7492; neighbours 1 Ir at 2.38 Å, 2 Si at 2.39–2.42 Å, 6 Sc at 2.73–2.87 Å
Si ×4 at 0.5451 0.2500 0.6924; neighbours 1 Si at 2.42 Å, 1 Ir at 2.50 Å, 7 Sc at 2.71–2.87 Å
Ir ×4 at 0.6762 0.2500 0.8889; neighbours 4 Si at 2.37–2.50 Å, 8 Sc at 2.98–3.26 Å
Volume 117.5 Å³ per formula unit, formation energy -0.985 eV/atom

---

### ScIr3Si7
Space group R-3c (No. 167), 66 atoms in the conventional cell
Cell: a = 7.471 Å, c = 19.887 Å
Sc ×6 at 0.3333 0.6667 0.6667; neighbours 6 Ir at 3.02 Å, 12 Si at 3.11–3.13 Å
Si ×6 at 0.6667 0.3333 0.5833; neighbours 3 Ir at 2.42 Å
Si ×36 at 0.6788 0.5367 0.4708; neighbours 3 Ir at 2.41–2.49 Å, 2 Si at 2.56 Å, 2 Sc at 3.11–3.13 Å
Ir ×18 at 0.3427 0.0093 0.5833; neighbours 7 Si at 2.41–2.49 Å, 2 Sc at 3.02 Å
Volume 160.2 Å³ per formula unit, formation energy -0.665 eV/atom

---

### Sc4Ir7Si6
Space group Im-3m (No. 229), 34 atoms in the conventional cell
Cell: a = 7.980 Å
Sc ×8 at 0.2500 0.2500 0.7500; neighbours 8 Ir at 2.82–3.46 Å, 6 Si at 2.87 Å, 6 Sc at 3.99 Å
Si ×12 at 0.5000 0.5000 0.1836; neighbours 5 Ir at 2.48–2.52 Å, 4 Sc at 2.87 Å
Ir ×12 at 0.5000 0.0000 0.7500; neighbours 4 Si at 2.48 Å, 4 Ir at 2.82 Å, 4 Sc at 2.82 Å
Ir ×2 at 0.0000 0.0000 0.0000; neighbours 6 Si at 2.52 Å, 8 Sc at 3.46 Å
Volume 254.1 Å³ per formula unit, formation energy -1.048 eV/atom

---

### Sc5Ir4Si10
Space group P4/mbm (No. 127), 38 atoms in the conventional cell
Cell: a = 12.278 Å, c = 4.076 Å
Sc ×4 at 0.1163 0.6163 0.5000; neighbours 10 Si at 3.09–3.22 Å, 4 Ir at 3.12 Å, 6 Sc at 3.62–4.08 Å
Sc ×4 at 0.6728 0.1728 0.5000; neighbours 8 Si at 2.76–2.97 Å, 4 Ir at 2.95 Å, 5 Sc at 3.62–4.08 Å
Sc ×2 at 0.0000 0.0000 0.0000; neighbours 12 Si at 2.76–3.19 Å, 4 Ir at 3.03 Å, 2 Sc at 4.08 Å
Si ×4 at 0.5660 0.0660 0.0000; neighbours 1 Si at 2.29 Å, 2 Ir at 2.38 Å, 6 Sc at 2.76–3.09 Å
Si ×8 at 0.1997 0.1659 0.0000; neighbours 1 Si at 2.33 Å, 2 Ir at 2.34–2.43 Å, 5 Sc at 2.86–3.19 Å
Si ×8 at 0.0057 0.1520 0.5000; neighbours 2 Ir at 2.35 Å, 2 Si at 2.64 Å, 4 Sc at 2.76–3.22 Å
Ir ×8 at 0.0189 0.2464 0.0000; neighbours 5 Si at 2.34–2.43 Å, 5 Sc at 2.95–3.12 Å
Volume 307.2 Å³ per formula unit, formation energy -0.838 eV/atom